# Crystal structures (computed, ±1.2 kcal/mol per atom)

### Mg14CoCO16
Space group P4mm (No. 99), 32 atoms in the conventional cell
Cell: a = 8.512 Å, c = 4.137 Å
Mg ×2 at 0.0000 0.5000 0.9972
Mg ×4 at 0.0000 0.2485 0.4981
Mg ×4 at 0.5000 0.2362 0.4951
Mg ×4 at 0.2531 0.2531 0.9986
Co ×1 at 0.0000 0.0000 0.9979
C ×1 at 0.5000 0.5000 0.9312
O ×4 at 0.2504 0.0000 0.9980
O ×4 at 0.2351 0.5000 0.9984
O ×4 at 0.2538 0.2538 0.4981
O ×1 at 0.0000 0.0000 0.4979
O ×2 at 0.0000 0.5000 0.4976
O ×1 at 0.5000 0.5000 0.6387
Volume 299.7 Å³ per formula unit, formation energy -2017 kcal/mol

### MgCo2C4O12
Space group P1 (No. 1), 19 atoms in the conventional cell
Cell: a = 5.053 Å, b = 6.102 Å, c = 7.526 Å, α = 90.97 °, β = 90.31 °, γ = 112.10 °
Mg ×1 at 0.2819 0.6852 0.0472
Co ×1 at 0.9881 0.0306 0.9937
Co ×1 at 0.4943 0.4925 0.4918
C ×1 at 0.7320 0.8641 0.7342
C ×1 at 0.2736 0.3857 0.7512
C ×1 at 0.7483 0.6126 0.2312
C ×1 at 0.2399 0.1204 0.2613
O ×1 at 0.6105 0.8990 0.8824
O ×1 at 0.6007 0.8030 0.5906
O ×1 at 0.4864 0.6048 0.2471
O ×1 at 0.0008 0.9154 0.7602
O ×1 at 0.8751 0.6567 0.0829
O ×1 at 0.8536 0.5701 0.3722
O ×1 at 0.1441 0.4166 0.6156
O ×1 at 0.1708 0.3678 0.9108
O ×1 at 0.9945 0.1335 0.2334
O ×1 at 0.5264 0.3922 0.7229
O ×1 at 0.3917 0.1825 0.3975
O ×1 at 0.3253 0.0339 0.1202
Volume 214.9 Å³ per formula unit, formation energy -646 kcal/mol

### Mg14CoCO16
Space group Pmm2 (No. 25), 32 atoms in the conventional cell
Cell: a = 8.489 Å, b = 8.528 Å, c = 4.140 Å
Mg ×1 at 0.5000 0.5000 0.9981
Mg ×1 at 0.0000 0.5000 0.9971
Mg ×2 at 0.7370 0.0000 0.4951
Mg ×2 at 0.7481 0.5000 0.4981
Mg ×2 at 0.5000 0.2512 0.4982
Mg ×2 at 0.0000 0.2638 0.4950
Mg ×4 at 0.7528 0.2476 0.9985
Co ×1 at 0.5000 0.0000 0.9975
C ×1 at 0.0000 0.0000 0.9311
O ×2 at 0.5000 0.2560 0.9981
O ×2 at 0.0000 0.2653 0.9983
O ×4 at 0.7538 0.2453 0.4980
O ×1 at 0.5000 0.0000 0.4977
O ×1 at 0.0000 0.0000 0.6383
O ×1 at 0.5000 0.5000 0.4981
O ×1 at 0.0000 0.5000 0.4976
O ×2 at 0.7375 0.0000 0.9985
O ×2 at 0.7482 0.5000 0.9980
Volume 299.7 Å³ per formula unit, formation energy -2019 kcal/mol

### Mn2Co2C
Space group P4/mmm (No. 123), 5 atoms in the conventional cell
Cell: a = 3.775 Å, c = 3.856 Å
Mn ×1 at 0.0000 0.0000 0.0000
Mn ×1 at 0.5000 0.5000 0.0000
Co ×2 at 0.5000 0.0000 0.5000
C ×1 at 0.5000 0.5000 0.5000
Volume 55.0 Å³ per formula unit, formation energy 1 kcal/mol

### MnCo3C
Space group Pm-3m (No. 221), 5 atoms in the conventional cell
Cell: a = 3.759 Å
Mn ×1 at 0.5000 0.5000 0.5000
Co ×3 at 0.5000 0.0000 0.0000
C ×1 at 0.0000 0.0000 0.0000
Volume 53.1 Å³ per formula unit, formation energy -1 kcal/mol

### Mo6Co6C
Space group Fd-3m (No. 227), 104 atoms in the conventional cell, origin choice 2
Cell: a = 10.833 Å
Co ×32 at 0.4569 0.9569 0.2931
Co ×16 at 0.7500 0.2500 0.5000
Mo ×48 at 0.6250 0.6250 0.4278
C ×8 at 0.6250 0.6250 0.6250
Volume 158.9 Å³ per formula unit, formation energy -17 kcal/mol